Crystal structures (calculated, ±0.05 eV per atom)

Sr2PdCu
Space group Amm2 (No. 38), 8 atoms in the conventional cell
Cell: a = 4.436 Å, b = 4.305 Å, c = 11.419 Å
Sr ×2 at 0.0000 0.0000 0.7642; neighbours 3 Cu at 3.15–3.41 Å, 4 Pd at 3.21 Å, 10 Sr at 3.88–4.44 Å
Sr ×2 at 0.5000 0.0000 0.4850; neighbours 3 Pd at 3.17–3.39 Å, 4 Cu at 3.21 Å, 10 Sr at 3.88–4.44 Å
Cu ×2 at 0.0000 0.5000 0.5623; neighbours 2 Pd at 2.64 Å, 7 Sr at 3.15–3.41 Å
Pd ×2 at 0.5000 0.5000 0.6885; neighbours 2 Cu at 2.64 Å, 7 Sr at 3.17–3.39 Å
Volume 109.0 Å³ per formula unit, formation energy -1.37 eV per formula unit

RbEuO2
Space group R-3m (No. 166), 12 atoms in the conventional cell
Cell: a = 3.550 Å, c = 19.404 Å
Rb ×3 at 0.3333 0.6667 0.6667; neighbours 6 O at 2.92 Å
Eu ×3 at 0.0000 0.0000 0.5000; neighbours 6 O at 2.35 Å
O ×6 at 0.3333 0.6667 0.4405; neighbours 3 Eu at 2.35 Å, 3 Rb at 2.92 Å
Volume 70.6 Å³ per formula unit, formation energy -10.88 eV per formula unit
Same arrangement of atoms: RbPrSe2, KErO2, CsNdS2, TlSmO2

Mg3Si3Sb2O12
Space group Ia-3d (No. 230), 160 atoms in the conventional cell
Cell: a = 12.167 Å
Mg ×24 at 0.1250 0.0000 0.2500; neighbours 8 O at 2.34–2.38 Å
Si ×24 at 0.2500 0.6250 0.5000; neighbours 4 O at 1.64 Å
Sb ×16 at 0.2500 0.7500 0.7500; neighbours 6 O at 2.23 Å
O ×96 at 0.3316 0.0374 0.5628; neighbours 1 Si at 1.64 Å, 1 Sb at 2.23 Å, 2 Mg at 2.34–2.38 Å
Volume 225.1 Å³ per formula unit, formation energy -49.26 eV per formula unit
Same arrangement of atoms: Mg3Cr2Ge3O12, Mg3Sc2Si3O12, Mg3W2Si3O12, Gd3Sc2Al3O12